# Crystal structure (calculated, ±0.7 kcal/mol per atom)

### Cu2Cr3TaS8
Space group Pc (No. 7), 28 atoms in the conventional cell
Cell: a = 3.439 Å, b = 11.729 Å, c = 11.909 Å, β = 90.81 °
Ta ×2 at 0.7030 0.0574 0.1793; neighbours 6 S at 2.34–2.75 Å
Cr ×2 at 0.7340 0.6696 0.1005; neighbours 6 S at 2.33–2.47 Å
Cr ×2 at 0.2112 0.8293 0.9045; neighbours 6 S at 2.39–2.50 Å
Cr ×2 at 0.2429 0.4556 0.8336; neighbours 6 S at 2.35–2.57 Å
Cu ×2 at 0.2407 0.4231 0.0748; neighbours 5 S at 2.36–2.77 Å
Cu ×2 at 0.0985 0.1993 0.8868; neighbours 4 S at 2.24–2.38 Å
S ×2 at 0.1930 0.1258 0.0585; neighbours 1 Cu at 2.24 Å, 2 Ta at 2.37–2.39 Å
S ×2 at 0.7520 0.3633 0.9472; neighbours 3 Cu at 2.36–2.44 Å, 2 Cr at 2.43–2.45 Å
S ×2 at 0.7167 0.8708 0.0397; neighbours 3 Cr at 2.40–2.47 Å, 1 Ta at 2.75 Å
S ×2 at 0.2274 0.6303 0.9636; neighbours 4 Cr at 2.41–2.57 Å, 1 Cu at 2.77 Å
S ×2 at 0.7352 0.4880 0.1996; neighbours 2 Cu at 2.37–2.43 Å, 3 Cr at 2.43 Å
S ×2 at 0.2024 0.0186 0.8080; neighbours 1 Cu at 2.35 Å, 2 Ta at 2.45–2.49 Å, 1 Cr at 2.50 Å
S ×2 at 0.2392 0.7121 0.2258; neighbours 1 Cu at 2.24 Å, 3 Cr at 2.33–2.35 Å
S ×2 at 0.7048 0.7703 0.7781; neighbours 1 Ta at 2.34 Å, 2 Cr at 2.39 Å
Volume 240.1 Å³ per formula unit, formation energy -237 kcal/mol